Crystal structure (calculated, machine-learned potential, ±0.03 eV per atom)

### MgNbVO4
Space group P2/m (No. 10), 7 atoms in the conventional cell
Cell: a = 5.131 Å, b = 2.869 Å, c = 5.173 Å, β = 90.73 °
Mg ×1 at 0.0000 0.0000 0.5000; neighbours 6 O at 1.96–2.06 Å
Nb ×1 at 0.0000 0.5000 0.0000; neighbours 6 O at 2.06–2.09 Å, 2 Nb at 2.87 Å
V ×1 at 0.5000 0.0000 0.5000; neighbours 6 O at 2.15–2.17 Å, 2 V at 2.87 Å
O ×2 at 0.7703 0.5000 0.6704; neighbours 1 Nb at 2.06 Å, 2 Mg at 2.06 Å, 2 V at 2.17 Å
O ×2 at 0.2248 0.0000 0.8100; neighbours 1 Mg at 1.96 Å, 2 Nb at 2.09 Å, 1 V at 2.15 Å
Volume 76.2 Å³ per formula unit, formation energy −17.33 eV per formula unit

---

Crystal structures (±0.03 eV/atom)

Mg2Nb2VO8
Space group C2/c (No. 15), 52 atoms in the conventional cell
Cell: a = 18.861 Å, b = 5.927 Å, c = 5.129 Å, β = 90.51 °
Mg ×8 at 0.7717 0.3576 0.7472; neighbours 6 O at 1.97–2.39 Å
Nb ×8 at 0.6162 0.3342 0.7501; neighbours 6 O at 1.82–2.33 Å
V ×4 at 0.5000 0.8571 0.7500; neighbours 6 O at 2.10–2.14 Å
O ×8 at 0.5704 0.3879 0.4154; neighbours 2 Nb at 1.94–2.05 Å, 1 V at 2.14 Å
O ×8 at 0.5598 0.1261 0.9072; neighbours 1 Nb at 1.82 Å, 2 V at 2.10 Å
O ×8 at 0.6867 0.3984 0.0434; neighbours 3 Mg at 2.01–2.39 Å, 2 Nb at 2.04–2.33 Å
O ×8 at 0.6910 0.8553 0.1151; neighbours 1 Nb at 1.94 Å, 3 Mg at 1.97–2.09 Å
Volume 143.3 Å³ per formula unit, formation energy -2.868 eV/atom

MgNbV3O10
Space group P-4m2 (No. 115), 15 atoms in the conventional cell
Cell: a = 6.594 Å, c = 5.321 Å
Mg ×1 at 0.5000 0.5000 0.0000; neighbours 4 O at 2.01 Å
Nb ×1 at 0.0000 0.0000 0.5000; neighbours 4 O at 1.85 Å
V ×2 at 0.5000 0.0000 0.6132; neighbours 5 O at 1.60–2.07 Å
V ×1 at 0.5000 0.5000 0.5000; neighbours 4 O at 1.71 Å
O ×4 at 0.3033 0.5000 0.2893; neighbours 2 V at 1.71–2.07 Å, 1 Mg at 2.01 Å
O ×2 at 0.5000 0.0000 0.3119; neighbours 1 V at 1.60 Å
O ×4 at 0.7764 0.0000 0.7086; neighbours 1 Nb at 1.85 Å, 1 V at 1.89 Å
Volume 231.4 Å³ per formula unit, formation energy -2.430 eV/atom

Mg14NbVO16
Space group P4/mmm (No. 123), 32 atoms in the conventional cell
Cell: a = 8.459 Å, c = 4.245 Å
Mg ×2 at 0.5000 0.0000 0.0000; neighbours 6 O at 2.01–2.12 Å
Mg ×4 at 0.5000 0.7505 0.5000; neighbours 6 O at 2.11 Å
Mg ×4 at 0.0000 0.7454 0.5000; neighbours 6 O at 2.08–2.15 Å
Mg ×4 at 0.7480 0.7480 0.0000; neighbours 6 O at 2.10–2.13 Å
Nb ×1 at 0.0000 0.0000 0.0000; neighbours 6 O at 2.12–2.22 Å
V ×1 at 0.5000 0.5000 0.0000; neighbours 6 O at 2.12–2.14 Å
O ×4 at 0.7530 0.5000 0.0000; neighbours 5 Mg at 2.09–2.12 Å, 1 V at 2.14 Å
O ×4 at 0.7380 0.0000 0.0000; neighbours 5 Mg at 2.01–2.13 Å, 1 Nb at 2.22 Å
O ×4 at 0.7502 0.7502 0.5000; neighbours 6 Mg at 2.11 Å
O ×1 at 0.5000 0.5000 0.5000; neighbours 4 Mg at 2.12 Å, 2 V at 2.12 Å
O ×2 at 0.5000 0.0000 0.5000; neighbours 6 Mg at 2.08–2.12 Å
O ×1 at 0.0000 0.0000 0.5000; neighbours 2 Nb at 2.12 Å, 4 Mg at 2.15 Å
Volume 303.7 Å³ per formula unit, formation energy -2.893 eV/atom